# Crystal structures (calculated, ±0.7 kcal/mol per atom)

Sr2CrSbO6
Space group Fm-3m (No. 225), 40 atoms in the conventional cell
Cell: a = 7.844 Å
Sr ×8 at 0.2500 0.2500 0.7500; neighbours 12 O at 2.77 Å
Cr ×4 at 0.5000 0.5000 0.5000; neighbours 6 O at 1.97 Å
Sb ×4 at 0.0000 0.0000 0.0000; neighbours 6 O at 1.95 Å
O ×24 at 0.7512 0.0000 0.0000; neighbours 1 Sb at 1.95 Å, 1 Cr at 1.97 Å, 4 Sr at 2.77 Å
Volume 120.6 Å³ per formula unit, formation energy -606 kcal/mol

---

Tb2CrSbO7
Space group Imma (No. 74), 44 atoms in the conventional cell
Cell: a = 7.182 Å, b = 7.251 Å, c = 10.147 Å
Tb ×4 at 0.2500 0.2500 0.7500; neighbours 8 O at 2.18–2.50 Å
Tb ×4 at 0.0000 0.0000 0.0000; neighbours 8 O at 2.23–2.51 Å
Cr ×4 at 0.7500 0.7500 0.7500; neighbours 6 O at 2.01 Å
Sb ×4 at 0.0000 0.0000 0.5000; neighbours 6 O at 1.96–1.98 Å
O ×4 at 0.5000 0.7500 0.3726; neighbours 4 Tb at 2.18–2.23 Å
O ×4 at 0.5000 0.7500 0.6615; neighbours 2 Cr at 2.01 Å, 2 Tb at 2.44 Å
O ×4 at 0.0000 0.2500 0.5788; neighbours 2 Sb at 1.98 Å, 2 Tb at 2.50 Å
O ×16 at 0.2027 0.0392 0.3740; neighbours 1 Sb at 1.96 Å, 1 Cr at 2.01 Å, 2 Tb at 2.47–2.51 Å
Volume 132.1 Å³ per formula unit, formation energy -744 kcal/mol

---

Cr3Sb3Te2O16
Space group Cm (No. 8), 48 atoms in the conventional cell
Cell: a = 10.425 Å, b = 6.065 Å, c = 9.848 Å, β = 90.16 °
Cr ×4 at 0.5823 0.7524 0.2116; neighbours 6 O at 1.99–2.05 Å
Cr ×2 at 0.1713 0.0000 0.7094; neighbours 6 O at 2.00–2.02 Å
Sb ×2 at 0.8330 0.0000 0.2143; neighbours 6 O at 1.97–2.03 Å
Sb ×4 at 0.4220 0.2498 0.7147; neighbours 6 O at 1.95–2.04 Å
Te ×2 at 0.6534 0.0000 0.4721; neighbours 6 O at 1.96–2.44 Å
Te ×2 at 0.3200 0.0000 0.0000; neighbours 5 O at 1.93–2.24 Å
O ×4 at 0.5760 0.7292 0.6035; neighbours 1 Sb at 1.95 Å, 1 Cr at 2.00 Å, 1 Te at 2.24 Å
O ×2 at 0.5190 0.0000 0.3322; neighbours 1 Te at 1.96 Å, 2 Cr at 2.03 Å
O ×2 at 0.6674 0.0000 0.1141; neighbours 1 Sb at 1.99 Å, 2 Cr at 1.99 Å
O ×2 at 0.0006 0.0000 0.3065; neighbours 1 Sb at 1.97 Å, 2 Cr at 1.99 Å
O ×2 at 0.0068 0.0000 0.8175; neighbours 1 Cr at 2.02 Å, 2 Sb at 2.03 Å
O ×4 at 0.7369 0.7823 0.3327; neighbours 1 Cr at 2.01 Å, 1 Sb at 2.03 Å, 1 Te at 2.10 Å
O ×2 at 0.1620 0.0000 0.1026; neighbours 1 Te at 1.93 Å, 2 Cr at 2.05 Å
O ×2 at 0.8440 0.0000 0.6170; neighbours 2 Sb at 1.97 Å, 1 Te at 2.44 Å
O ×4 at 0.2641 0.7816 0.8268; neighbours 1 Sb at 1.99 Å, 1 Cr at 2.01 Å, 1 Te at 2.24 Å
O ×2 at 0.3386 0.0000 0.6075; neighbours 1 Cr at 2.01 Å, 2 Sb at 2.04 Å
O ×4 at 0.4131 0.7424 0.1122; neighbours 1 Sb at 1.97 Å, 1 Cr at 2.02 Å, 1 Te at 2.14 Å
O ×2 at 0.4952 0.0000 0.8196; neighbours 2 Sb at 1.99 Å
Volume 311.3 Å³ per formula unit, formation energy -862 kcal/mol

---

Cr3Ti2Sb3O16
Space group Cm (No. 8), 48 atoms in the conventional cell
Cell: a = 10.345 Å, b = 5.996 Å, c = 8.924 Å, β = 90.84 °
Ti ×2 at 0.6500 0.0000 0.4767; neighbours 6 O at 1.81–2.22 Å
Ti ×2 at 0.3210 0.0000 0.0050; neighbours 6 O at 1.79–2.25 Å
Cr ×4 at 0.5839 0.7523 0.2092; neighbours 6 O at 1.98–2.03 Å
Cr ×2 at 0.1728 0.0000 0.7088; neighbours 6 O at 1.96–2.02 Å
Sb ×2 at 0.8326 0.0000 0.2111; neighbours 6 O at 1.94–2.02 Å
Sb ×4 at 0.4205 0.2485 0.7132; neighbours 6 O at 1.96–2.01 Å
O ×4 at 0.5823 0.7523 0.6007; neighbours 1 Sb at 1.96 Å, 1 Ti at 1.99 Å, 1 Cr at 2.02 Å
O ×2 at 0.5208 0.0000 0.3383; neighbours 1 Ti at 1.81 Å, 2 Cr at 2.00 Å
O ×2 at 0.6672 0.0000 0.1004; neighbours 1 Sb at 1.96 Å, 2 Cr at 1.98 Å
O ×2 at 0.0001 0.0000 0.3124; neighbours 1 Sb at 1.94 Å, 2 Cr at 1.98 Å
O ×2 at 0.0060 0.0000 0.8211; neighbours 2 Sb at 1.99 Å, 1 Cr at 2.01 Å
O ×4 at 0.7367 0.7862 0.3440; neighbours 1 Ti at 1.97 Å, 1 Cr at 1.98 Å, 1 Sb at 2.02 Å
O ×2 at 0.1697 0.0000 0.0987; neighbours 1 Ti at 1.79 Å, 2 Cr at 2.02 Å
O ×2 at 0.8363 0.0000 0.6024; neighbours 2 Sb at 2.00 Å, 1 Ti at 2.22 Å
O ×4 at 0.2658 0.7862 0.8369; neighbours 1 Cr at 1.96 Å, 1 Sb at 1.97 Å, 1 Ti at 2.05 Å
O ×2 at 0.3376 0.0000 0.5943; neighbours 1 Cr at 2.00 Å, 2 Sb at 2.01 Å
O ×4 at 0.4113 0.7537 0.0982; neighbours 1 Ti at 1.93 Å, 1 Sb at 2.00 Å, 1 Cr at 2.03 Å
O ×2 at 0.4846 0.0000 0.8422; neighbours 2 Sb at 1.99 Å, 1 Ti at 2.25 Å
Volume 276.7 Å³ per formula unit, formation energy -1195 kcal/mol